K3RSi2O7, R = Sm, Gd, Tb, Dy, Ho, Er and Tm, space group P6_3/mcm (No. 193) (computed, ±0.03 eV per atom)

compound: K3SmSi2O7, K3GdSi2O7, K3TbSi2O7, K3DySi2O7, K3HoSi2O7, K3ErSi2O7, K3TmSi2O7
a (Å): 9.943, 9.895, 9.863, 9.836, 9.810, 9.791, 9.767
c (Å): 14.455, 14.393, 14.360, 14.324, 14.292, 14.268, 14.239
volume per formula unit (Å³): 206.3, 203.4, 201.6, 200.0, 198.5, 197.4, 196.0
energy of formation (eV per formula unit): -39.20, -39.31, -39.46, -39.61, -39.68, -39.77, -39.78


K3JI6, J = Ga, In and Tl, space group Fm-3m (No. 225) (±0.7 kcal/mol per atom)

K3GaI6: a 11.959 Å; J–I distance 2.75 Å; formation energy from the elements -251 kcal/mol. K3InI6: a 12.203 Å; J–I distance 2.87 Å; formation energy from the elements -262 kcal/mol. K3TlI6: a 12.305 Å; J–I distance 2.92 Å; formation energy from the elements -227 kcal/mol.


LiM3, M = Al, Ga, In and Tl, space group I4/mmm (No. 139) (±5 kJ/mol per atom)

- LiAl3: a 4.010 Å, c 8.056 Å, shortest distance from M 2.84 Å, formation energy -31 kJ/mol
- LiGa3: a 3.980 Å, c 8.205 Å, shortest distance from M 2.81 Å, formation energy -67 kJ/mol
- LiIn3: a 4.420 Å, c 9.135 Å, shortest distance from M 3.13 Å, formation energy -62 kJ/mol
- LiTl3: a 4.551 Å, c 9.428 Å, shortest distance from M 3.22 Å, formation energy -39 kJ/mol